Numbers of F neighbours of Sb, 620 sites with F alone (calculated, machine-learned potential)

| neighbours | share |
| --- | --- |
| 3 | 7% |
| 4 | 10% |
| 5 | 10% |
| 6 | 73% |

Median bond lengths in relaxed crystals

bond,neighbours,"average length, median (Å)","average length, middle 80% (Å)",crystals,example
Sb(V)–F,6,1.89,1.88–1.95,18,NaSbF6